ZnCu2ASe4 (I-42m), A = Si, Ge and Sn (calculated, ±0.03 eV/atom)

compound,a (Å),c (Å),A–Se distance (Å),energy of formation (eV/atom)
ZnCu2SiSe4,5.493,11.099,2.29,-0.567
ZnCu2GeSe4,5.545,11.187,2.38,-0.504
ZnCu2SnSe4,5.655,11.392,2.55,-0.538

---

Lowest-energy products of mixtures of solids, 0 K

ZnSe + Li2Se: no products of lower energy found
Tb2Te3 + Gd2Te3: no products of lower energy found
AuCl3 + 3 Rb → Au + 3 RbCl   -284 ± 3 kcal/mol

---

Reaction energies between solids at 0 K

3 ZnSe + Cd3N2 -> Zn3N2 + 3 CdSe   -153 ± 40 kJ/mol
3 Li2Te + La2S3 -> 3 Li2S + La2Te3   21 ± 40 kJ/mol

---

Polymorphs of ZnMnSe2 (±3 kJ/mol)

A) R3m, 96.1 Å³ per formula unit, relative energy 0.0 kJ/mol
   Mn: 4 Se at 2.52–2.55 Å
   Zn: 4 Se at 2.45–2.48 Å
   Se: 3 Zn at 2.48 Å, 1 Mn at 2.55 Å
   Se: 1 Zn at 2.45 Å, 3 Mn at 2.52 Å

B) P3m1, 96.3 Å³ per formula unit, relative energy 0.4 kJ/mol
   Mn: 4 Se at 2.52–2.55 Å
   Zn: 4 Se at 2.45–2.48 Å
   Se: 3 Zn at 2.48 Å, 1 Mn at 2.55 Å
   Se: 1 Zn at 2.45 Å, 3 Mn at 2.52 Å

---

Lowest-energy products of mixtures of solids, 0 K

ZnSe + PbSe: no products of lower energy found

FeCl3 + NiCl2: no products of lower energy found

PBr3 + NdBr3: no products of lower energy found

SbI3 + Al = Sb + AlI3
Formation energies (eV): SbI3 -1.31; Al 0.00; Sb 0.00; AlI3 -3.14.
ΔE = 1×(0.00) + 1×(-3.14) − 1×(-1.31) − 1×(0.00) = -1.83 ± 0.1 eV

---

Reaction energies between solids at 0 K

3 ZnSe + CdSe = Zn3CdSe4
Formation energies (kcal/mol): ZnSe -42.6; CdSe -34.7; Zn3CdSe4 -160.5.
ΔE = 1×(-160.5) − 3×(-42.6) − 1×(-34.7) ≈ 2 ± 6 kcal/mol

ZrS2 + Sm2S3 = Sm2ZrS5
Formation energies (kcal/mol): ZrS2 -121; Sm2S3 -275; Sm2ZrS5 -406.
ΔE = 1×(-406) − 1×(-121) − 1×(-275) = -10 ± 4 kcal/mol

BaO + 4 SO3 = BaS4O13
Formation energies (kcal/mol): BaO -132; SO3 -112; BaS4O13 -710.
ΔE = 1×(-710) − 1×(-132) − 4×(-112) = -130 ± 9 kcal/mol

3 GeO2 + Ce2O3 = Ce2Ge3O9
Formation energies (kcal/mol): GeO2 -138.6; Ce2O3 -432.6; Ce2Ge3O9 -882.2.
ΔE = 1×(-882.2) − 3×(-138.6) − 1×(-432.6) ≈ -34 ± 5 kcal/mol

3 GeO2 + Bi2O3 = Bi2Ge3O9
Formation energies (kcal/mol): GeO2 -138.6; Bi2O3 -136.6; Bi2Ge3O9 -553.7.
ΔE = 1×(-553.7) − 3×(-138.6) − 1×(-136.6) ≈ -1 ± 5 kcal/mol

Al2O3 + PbO = PbAl2O4
Formation energies (kcal/mol): Al2O3 -403; PbO -52; PbAl2O4 -449.
ΔE = 1×(-449) − 1×(-403) − 1×(-52) = 6 ± 3 kcal/mol

3 Gd2O3 + 5 As2O3 = 2 Gd3As5O12
Formation energies (kcal/mol): Gd2O3 -439.6; As2O3 -159.0; Gd3As5O12 -1104.7.
ΔE = 2×(-1104.7) − 3×(-439.6) − 5×(-159.0) ≈ -96 ± 15 kcal/mol

Yb2Se3 + Pr2Se3 = 2 YbPrSe3
Formation energies (kcal/mol): Yb2Se3 -215; Pr2Se3 -255; YbPrSe3 -237.
ΔE = 2×(-237) − 1×(-215) − 1×(-255) = -4 ± 7 kcal/mol

4 SbF3 + CsF = CsSb4F13
Formation energies (kcal/mol): SbF3 -223.06; CsF -132.72; CsSb4F13 -1049.48.
ΔE = 1×(-1049.48) − 4×(-223.06) − 1×(-132.72) ≈ -25 ± 3 kcal/mol

6 TiO2 + Li2O = Li2Ti6O13
Formation energies (kcal/mol): TiO2 -226.8; Li2O -143.6; Li2Ti6O13 -1517.1.
ΔE = 1×(-1517.1) − 6×(-226.8) − 1×(-143.6) ≈ -13 ± 8 kcal/mol